Mixtures of solids and their lowest-energy products at 0 K (calculated)

PbF4 + 4 Cs ⟶ Pb + 4 CsF   -1319 ± 17 kJ/mol
WBr6 + 3 Sr ⟶ W + 3 SrBr2   -1833 ± 19 kJ/mol
3 GeSe + 2 Ce ⟶ 3 Ge + Ce2Se3   -945 ± 30 kJ/mol
YbF3 + EuF2: no products of lower energy found
AsCl3 + BCl3: no products of lower energy found
Pr2Se3 + Pu ⟶ 2 PrSe + PuSe   -135 ± 20 kJ/mol
2 SmBr3 + 2 Eu ⟶ Sm + 2 EuBr2 + SmBr2   -398 ± 19 kJ/mol
Pm2O3 + PtO2: no products of lower energy found


PbF4 + PF5: no products of lower energy found
3 ThSe2 + 4 Sc → Th + 4 ScSe + 2 ThSe   -71 ± 11 kcal/mol
In2O3 + W: no products of lower energy found
IrF3 + 3 Na → Ir + 3 NaF   -283 ± 3 kcal/mol
CaBr2 + Lu: no products of lower energy found
Rb2S + Ti: no products of lower energy found
LuF3 + Hg: no products of lower energy found
BN + Pm → B + PmN   -15 ± 6 kcal/mol
Cs2O + La2O3 → 2 CsLaO2   -18 ± 3 kcal/mol
Y2Se3 + MgSe: no products of lower energy found